## Relaxed crystal structures (computed, from a machine-learned potential, ±3 kJ/mol per atom)

### W2C7Br4O7
Space group Pnma (No. 62), 80 atoms in the conventional cell
Cell: a = 19.656 Å, b = 8.012 Å, c = 9.549 Å
W ×4; neighbours 4 C at 2.00–2.03 Å, 3 Br at 2.64–2.67 Å
W ×4; neighbours 3 C at 1.97–1.99 Å, 4 Br at 2.62–2.69 Å
C ×4; neighbours 1 O at 1.14 Å, 1 W at 2.00 Å
C ×4; neighbours 1 O at 1.15 Å, 1 W at 1.97 Å
C ×8; neighbours 1 O at 1.14 Å, 1 W at 1.99 Å
C ×4; neighbours 1 O at 1.14 Å, 1 W at 2.03 Å
C ×8; neighbours 1 O at 1.14 Å, 1 W at 2.03 Å
Br ×8; neighbours 2 W at 2.64–2.68 Å
Br ×4; neighbours 2 W at 2.67–2.69 Å
Br ×4; neighbours 1 W at 2.62 Å
O ×8; neighbours 1 C at 1.14 Å
O ×4; neighbours 1 C at 1.14 Å
O ×4; neighbours 1 C at 1.15 Å
O ×8; neighbours 1 C at 1.14 Å
O ×4; neighbours 1 C at 1.14 Å
Volume 376.0 Å³ per formula unit, formation energy -1355 kJ/mol

### RbPdC4Br
Space group P4/mmm (No. 123), 7 atoms in the conventional cell
Cell: a = 5.221 Å, c = 5.095 Å
Rb ×1; neighbours 4 Br at 3.69 Å
Pd ×1; neighbours 4 C at 1.99 Å, 2 Br at 2.55 Å
C ×4; neighbours 1 C at 1.24 Å, 1 Pd at 1.99 Å
Br ×1; neighbours 2 Pd at 2.55 Å, 4 Rb at 3.69 Å
Volume 138.9 Å³ per formula unit, formation energy 462 kJ/mol

## Relaxed crystal structures (±0.7 kcal/mol per atom)

### Pr3CBr5
Space group P-1 (No. 2), 18 atoms in the conventional cell
Cell: a = 7.507 Å, b = 8.957 Å, c = 9.018 Å, α = 108.46 °, β = 97.76 °, γ = 106.23 °
Pr ×2 at 0.8867 0.9577 0.2350
Pr ×2 at 0.0254 0.7141 0.9155
Pr ×2 at 0.5988 0.8401 0.7933
C ×2 at 0.9042 0.9639 0.9519
Br ×2 at 0.7378 0.9170 0.5285
Br ×2 at 0.4533 0.8170 0.0876
Br ×2 at 0.8309 0.2805 0.3715
Br ×2 at 0.9052 0.6239 0.1827
Br ×2 at 0.6384 0.5165 0.7151
Volume 267.7 Å³ per formula unit, formation energy -375 kcal/mol

### Pr5C2Br9
Space group P2_1/c (No. 14), 64 atoms in the conventional cell
Cell: a = 10.018 Å, b = 18.631 Å, c = 11.949 Å, β = 124.20 °
Pr ×4 at 0.8225 0.4164 0.5200
Pr ×4 at 0.8448 0.2300 0.4099
Pr ×4 at 0.4045 0.2777 0.2730
Pr ×4 at 0.3879 0.4802 0.2603
Pr ×4 at 0.6192 0.3840 0.1361
C ×4 at 0.5619 0.3858 0.3118
C ×4 at 0.6712 0.3248 0.3451
Br ×4 at 0.9094 0.4664 0.3350
Br ×4 at 0.3193 0.0296 0.4872
Br ×4 at 0.6539 0.5538 0.5042
Br ×4 at 0.1235 0.3744 0.1470
Br ×4 at 0.8746 0.4141 0.7902
Br ×4 at 0.5643 0.1351 0.3454
Br ×4 at 0.1131 0.1744 0.1018
Br ×4 at 0.8444 0.2321 0.6704
Br ×4 at 0.3729 0.2366 0.5037
Volume 461.2 Å³ per formula unit, formation energy -671 kcal/mol

### Pr4C2Br5
Space group P-1 (No. 2), 11 atoms in the conventional cell
Cell: a = 3.926 Å, b = 7.169 Å, c = 11.545 Å, α = 105.25 °, β = 98.22 °, γ = 98.17 °
Pr ×2 at 0.1246 0.8420 0.0747
Pr ×2 at 0.7783 0.2366 0.4062
C ×2 at 0.6480 0.5620 0.5131
Br ×2 at 0.1621 0.2633 0.1983
Br ×1 at 0.5000 0.5000 0.0000
Br ×2 at 0.1592 0.8689 0.3470
Volume 304.7 Å³ per formula unit, formation energy -323 kcal/mol

### Pr10C4Br15
Space group P-1 (No. 2), 29 atoms in the conventional cell
Cell: a = 9.023 Å, b = 10.167 Å, c = 10.868 Å, α = 70.07 °, β = 65.91 °, γ = 70.70 °
Pr ×2 at 0.3361 0.7501 0.8302
Pr ×2 at 0.1712 0.4310 0.0455
Pr ×2 at 0.0858 0.1890 0.8784
Pr ×2 at 0.2503 0.5442 0.6384
Pr ×2 at 0.0282 0.1056 0.2664
C ×2 at 0.8780 0.3589 0.1744
C ×2 at 0.9580 0.2952 0.0590
Br ×1 at 0.5000 0.5000 0.0000
Br ×2 at 0.1359 0.8170 0.4595
Br ×2 at 0.2586 0.0282 0.6424
Br ×2 at 0.3426 0.1642 0.2201
Br ×2 at 0.4436 0.3656 0.4177
Br ×2 at 0.9454 0.4484 0.6976
Br ×2 at 0.2230 0.9124 0.0587
Br ×2 at 0.3966 0.2752 0.8128
Volume 834.1 Å³ per formula unit, formation energy -1163 kcal/mol

### Pr2CBr
Space group P6_3/mmc (No. 194), 8 atoms in the conventional cell
Cell: a = 3.783 Å, c = 14.681 Å
Pr ×4 at 0.3333 0.6667 0.0932
C ×2 at 0.0000 0.0000 0.0000
Br ×2 at 0.6667 0.3333 0.2500
Volume 91.0 Å³ per formula unit, formation energy -101 kcal/mol

### CSe4Br2
Space group Pna2_1 (No. 33), 28 atoms in the conventional cell
Cell: a = 20.822 Å, b = 4.094 Å, c = 8.512 Å
C ×4 at 0.8808 0.0708 0.2475
Se ×4 at 0.8001 0.8828 0.2430
Se ×4 at 0.8111 0.8611 0.5198
Se ×4 at 0.9110 0.1001 0.4495
Se ×4 at 0.9254 0.2137 0.0712
Br ×4 at 0.0157 0.3908 0.2471
Br ×4 at 0.8288 0.0105 0.9043
Volume 181.4 Å³ per formula unit, formation energy 24 kcal/mol

### Tb4C2Br3
Space group Pnma (No. 62), 36 atoms in the conventional cell
Cell: a = 10.707 Å, b = 3.687 Å, c = 20.117 Å
Tb ×4 at 0.8685 0.2500 0.0777
Tb ×4 at 0.8696 0.2500 0.2449
Tb ×4 at 0.8648 0.2500 0.6672
Tb ×4 at 0.8963 0.2500 0.8303
C ×4 at 0.6192 0.2500 0.2504
C ×4 at 0.6291 0.2500 0.6547
Br ×4 at 0.6132 0.2500 0.0526
Br ×4 at 0.6321 0.2500 0.4543
Br ×4 at 0.6321 0.2500 0.8598
Volume 198.5 Å³ per formula unit, formation energy -284 kcal/mol

### YCBr
Space group P4/nmm (No. 129), 6 atoms in the conventional cell, origin choice 2
Cell: a = 4.755 Å, c = 5.324 Å
Y ×2 at 0.7500 0.7500 0.1337
C ×2 at 0.7500 0.2500 0.0000
Br ×2 at 0.7500 0.2500 0.5000
Volume 60.2 Å³ per formula unit, formation energy -17 kcal/mol